## Polymorphs of YPaO4 (computed, machine-learned potential, ±0.9 kcal/mol)

1) I4_1/amd, 76.0 Å³ per formula unit, energy above the lowest 0.0 kcal/mol; a = 5.341 Å, c = 10.659 Å; origin choice 2
   Y (0.000, 0.250, 0.875): 8 O at 2.34 Å
   Pa (0.500, 0.750, 0.875): 8 O at 2.28 Å
   O (0.260, 0.500, 0.000): 2 Pa at 2.28 Å, 2 Y at 2.34 Å
2) P4/mmm, 76.0 Å³ per formula unit, energy above the lowest 0.2 kcal/mol; a = 3.771 Å, c = 5.343 Å
   Y (0.000, 0.000, 0.000): 8 O at 2.34 Å
   Pa (0.500, 0.500, 0.500): 8 O at 2.28 Å
   O (0.500, 0.000, 0.740): 2 Pa at 2.28 Å, 2 Y at 2.34 Å

## Polymorphs of Pb (±0.15 kcal/mol)

a) Fm-3m, 29.5 Å³ per formula unit, energy above the lowest 0.0 kcal/mol
   Pb: 12 Pb at 3.47 Å
b) Fm-3m, 29.5 Å³ per formula unit, energy above the lowest 0.0 kcal/mol
   Pb: 12 Pb at 3.47 Å
c) P6_3/mmc, 29.4 Å³ per formula unit, energy above the lowest 0.2 kcal/mol
   Pb: 12 Pb at 3.45–3.48 Å
d) Fd-3m, 39.6 Å³ per formula unit, energy above the lowest 6.5 kcal/mol
   Pb: 4 Pb at 2.95 Å
e) P6_3/mmc, 29.5 Å³ per formula unit, energy above the lowest 0.1 kcal/mol
   Pb: 12 Pb at 3.47 Å
   Pb: 12 Pb at 3.47 Å
f) I4/mcm, 31.1 Å³ per formula unit, energy above the lowest 2.2 kcal/mol
   Pb: 5 Pb at 3.18–3.31 Å
   Pb: 10 Pb at 3.28–3.31 Å
g) Im-3m, 29.4 Å³ per formula unit, energy above the lowest 0.6 kcal/mol
   Pb: 8 Pb at 3.37 Å